# Relaxed crystal structure (calculated, machine-learned potential, ±0.7 kcal/mol per atom)

### CaSiO3
Space group I4/mmm (No. 139), 40 atoms in the conventional cell
Cell: a = 7.117 Å, c = 7.110 Å
Ca ×2 at 0.0000 0.0000 0.0000; neighbours 12 O at 2.45–2.55 Å
Ca ×2 at 0.0000 0.0000 0.5000; neighbours 12 O at 2.48–2.59 Å
Ca ×4 at 0.5000 0.0000 0.5000; neighbours 12 O at 2.48–2.55 Å
Si ×8 at 0.7500 0.7500 0.2500; neighbours 6 O at 1.78 Å
O ×8 at 0.7430 0.7430 0.5000; neighbours 2 Si at 1.78 Å, 4 Ca at 2.45–2.59 Å
O ×16 at 0.5000 0.7501 0.2430; neighbours 2 Si at 1.78 Å, 4 Ca at 2.48–2.55 Å
Volume 45.0 Å³ per formula unit, formation energy -371 kcal/mol


# Relaxed crystal structures

### CaSiO3
Space group P-1 (No. 2), 30 atoms in the conventional cell
Cell: a = 7.055 Å, b = 7.300 Å, c = 7.903 Å, α = 103.41 °, β = 95.32 °, γ = 90.06 °
Ca ×2 at 0.5287 0.7507 0.5051; neighbours 7 O at 2.33–2.59 Å
Ca ×2 at 0.7643 0.9297 0.2045; neighbours 6 O at 2.30–2.48 Å
Ca ×2 at 0.7611 0.4233 0.1995; neighbours 6 O at 2.26–2.53 Å
Si ×2 at 0.0568 0.7235 0.3974; neighbours 4 O at 1.60–1.66 Å
Si ×2 at 0.2697 0.9542 0.1852; neighbours 4 O at 1.59–1.65 Å
Si ×2 at 0.2693 0.3878 0.1851; neighbours 4 O at 1.58–1.65 Å
O ×2 at 0.0928 0.5124 0.2729; neighbours 2 Si at 1.65 Å, 1 Ca at 2.41 Å
O ×2 at 0.0938 0.8710 0.2712; neighbours 2 Si at 1.65–1.66 Å, 1 Ca at 2.40 Å
O ×2 at 0.2272 0.1795 0.2210; neighbours 2 Si at 1.64 Å, 1 Ca at 2.59 Å
O ×2 at 0.8301 0.7262 0.4021; neighbours 1 Si at 1.60 Å, 3 Ca at 2.34–2.43 Å
O ×2 at 0.2634 0.8679 0.9805; neighbours 1 Si at 1.59 Å, 2 Ca at 2.26–2.30 Å
O ×2 at 0.2649 0.3726 0.9818; neighbours 1 Si at 1.58 Å, 2 Ca at 2.29–2.35 Å
O ×2 at 0.5356 0.5364 0.6964; neighbours 1 Si at 1.61 Å, 3 Ca at 2.31–2.41 Å
O ×2 at 0.5346 0.0630 0.6981; neighbours 1 Si at 1.61 Å, 3 Ca at 2.31–2.43 Å
O ×2 at 0.7997 0.2314 0.4283; neighbours 1 Si at 1.60 Å, 3 Ca at 2.42–2.53 Å
Volume 65.7 Å³ per formula unit, formation energy -394 kcal/mol

---

### Ca4Si3O11
Space group P-1 (No. 2), 36 atoms in the conventional cell
Cell: a = 6.790 Å, b = 7.420 Å, c = 10.469 Å, α = 89.40 °, β = 71.18 °, γ = 89.97 °
Ca ×2 at 0.2271 0.6315 0.4279; neighbours 6 O at 2.30–2.40 Å
Ca ×2 at 0.2317 0.1144 0.4064; neighbours 6 O at 2.29–2.47 Å
Ca ×2 at 0.6043 0.8718 0.1250; neighbours 7 O at 2.32–2.61 Å
Ca ×2 at 0.6004 0.3766 0.1320; neighbours 7 O at 2.38–2.59 Å
Si ×2 at 0.8169 0.1189 0.2818; neighbours 4 O at 1.60–1.65 Å
Si ×2 at 0.1382 0.8303 0.1564; neighbours 4 O at 1.60–1.64 Å
Si ×2 at 0.1361 0.4164 0.1617; neighbours 4 O at 1.60–1.65 Å
O ×2 at 0.8609 0.1160 0.4232; neighbours 1 Si at 1.60 Å, 3 Ca at 2.39–2.47 Å
O ×2 at 0.8639 0.6383 0.4572; neighbours 3 Ca at 2.30–2.39 Å
O ×2 at 0.5791 0.1199 0.2872; neighbours 1 Si at 1.60 Å, 3 Ca at 2.29–2.49 Å
O ×2 at 0.5643 0.6246 0.2797; neighbours 3 Ca at 2.32–2.39 Å
O ×2 at 0.2427 0.8635 0.2718; neighbours 1 Si at 1.61 Å, 3 Ca at 2.33–2.44 Å
O ×2 at 0.2371 0.3842 0.2796; neighbours 1 Si at 1.61 Å, 3 Ca at 2.38–2.45 Å
O ×2 at 0.3108 0.8749 0.0141; neighbours 1 Si at 1.60 Å, 3 Ca at 2.32–2.61 Å
O ×2 at 0.3109 0.3718 0.0207; neighbours 1 Si at 1.60 Å, 3 Ca at 2.33–2.59 Å
O ×2 at 0.9222 0.9467 0.1856; neighbours 2 Si at 1.64 Å, 1 Ca at 2.50 Å
O ×2 at 0.9195 0.2998 0.1910; neighbours 2 Si at 1.65 Å, 1 Ca at 2.50 Å
O ×2 at 0.0586 0.6232 0.1558; neighbours 2 Si at 1.63 Å
Volume 249.6 Å³ per formula unit, formation energy -1278 kcal/mol

---

### Ca6Si6O19
Space group P-1 (No. 2), 31 atoms in the conventional cell
Cell: a = 7.354 Å, b = 7.813 Å, c = 8.760 Å, α = 84.84 °, β = 77.87 °, γ = 61.93 °
Ca ×2 at 0.7472 0.5044 0.5037; neighbours 6 O at 2.31–2.41 Å
Ca ×2 at 0.9953 0.3319 0.8701; neighbours 7 O at 2.33–2.72 Å
Ca ×2 at 0.4859 0.3364 0.8663; neighbours 7 O at 2.32–2.67 Å
Si ×2 at 0.3318 0.7684 0.7894; neighbours 4 O at 1.60–1.65 Å
Si ×2 at 0.7558 0.7681 0.7877; neighbours 4 O at 1.60–1.65 Å
Si ×2 at 0.9262 0.0570 0.6818; neighbours 4 O at 1.59–1.63 Å
O ×1 at 0.0000 0.0000 0.5000; neighbours 2 Si at 1.60 Å
O ×2 at 0.5105 0.8374 0.7837; neighbours 2 Si at 1.63 Å
O ×2 at 0.9118 0.6161 0.6515; neighbours 1 Si at 1.60 Å, 3 Ca at 2.37–2.72 Å
O ×2 at 0.3965 0.6143 0.6543; neighbours 1 Si at 1.60 Å, 3 Ca at 2.38–2.65 Å
O ×2 at 0.1230 0.9758 0.7718; neighbours 2 Si at 1.63–1.65 Å, 1 Ca at 2.65 Å
O ×2 at 0.7655 0.9757 0.7718; neighbours 2 Si at 1.63–1.65 Å, 1 Ca at 2.67 Å
O ×2 at 0.8028 0.6697 0.9545; neighbours 1 Si at 1.61 Å, 3 Ca at 2.35–2.43 Å
O ×2 at 0.2991 0.6717 0.9568; neighbours 1 Si at 1.61 Å, 3 Ca at 2.38–2.43 Å
O ×2 at 0.8061 0.2853 0.7061; neighbours 1 Si at 1.59 Å, 3 Ca at 2.31–2.35 Å
O ×2 at 0.3076 0.2817 0.7022; neighbours 3 Ca at 2.31–2.33 Å
Volume 434.2 Å³ per formula unit, formation energy -2285 kcal/mol